## Na3SmTi2Nb2O12 polymorphs (calculated, ±13 kJ/mol)

a) Pmc2_1, 228.3 Å³ per formula unit, relative energy 0.0 kJ/mol
   Na: 9 O at 2.32–3.04 Å
   Sm: 12 O at 2.36–3.25 Å
   Ti: 6 O at 1.84–2.13 Å
   Nb: 6 O at 1.87–2.11 Å
   O: 0 to 2 Ti at 1.84–2.13 Å, 0 to 4 Sm at 2.36–3.25 Å, 0 to 2 Nb at 1.87–2.11 Å, 0 to 3 Na at 2.32–3.04 Å
b) P1, 228.7 Å³ per formula unit, relative energy 12.6 kJ/mol
   Na: 9 to 10 O at 2.29–3.04 Å
   Sm: 10 O at 2.34–3.15 Å
   Ti: 6 O at 1.80–2.16 Å
   Nb: 6 O at 1.84–2.17 Å
   O: 1 Ti at 1.80–2.16 Å, 1 Nb at 1.84–2.17 Å, 1 to 4 Na at 2.29–3.04 Å, 0 to 2 Sm at 2.34–3.15 Å